# Relaxed crystal structure (calculated, ±0.03 eV/atom)

### Li3V2F8
Space group Pc (No. 7), 26 atoms in the conventional cell
Cell: a = 5.604 Å, b = 5.012 Å, c = 9.882 Å, β = 96.70 °
Li ×2; neighbours 4 F at 1.84–1.99 Å
Li ×2; neighbours 6 F at 1.90–2.13 Å
Li ×2; neighbours 4 F at 1.82–2.16 Å
V ×2; neighbours 6 F at 1.88–1.99 Å
V ×2; neighbours 6 F at 2.00–2.10 Å
F ×2; neighbours 1 V at 1.88 Å, 2 Li at 1.88–1.94 Å
F ×2; neighbours 3 Li at 1.93–2.16 Å, 1 V at 1.93 Å
F ×2; neighbours 1 Li at 1.90 Å, 2 V at 1.99–2.10 Å
F ×2; neighbours 2 V at 1.98–2.10 Å, 1 Li at 2.01 Å
F ×2; neighbours 2 V at 1.93–2.06 Å, 1 Li at 2.13 Å
F ×2; neighbours 1 Li at 1.91 Å, 2 V at 1.95–2.09 Å
F ×2; neighbours 3 Li at 1.89–1.99 Å, 1 V at 2.08 Å
F ×2; neighbours 2 Li at 1.82–1.84 Å, 1 V at 2.00 Å
Volume 137.8 Å³ per formula unit, formation energy -3.112 eV/atom

---

# Relaxed crystal structures (±3 kJ/mol per atom)

YC4O8
Space group P1 (No. 1), 26 atoms in the conventional cell
Cell: a = 5.332 Å, b = 7.496 Å, c = 8.875 Å, α = 105.84 °, β = 91.66 °, γ = 91.83 °
Y ×1 at 0.0092 0.4838 0.5555; neighbours 8 O at 2.22–2.86 Å
Y ×1 at 0.9903 0.0169 0.9450; neighbours 8 O at 2.22–2.87 Å
C ×1 at 0.6287 0.7177 0.7218; neighbours 2 O at 1.24–1.27 Å, 1 C at 1.53 Å
C ×1 at 0.6393 0.2600 0.2295; neighbours 2 O at 1.24 Å, 1 C at 1.56 Å
C ×1 at 0.7193 0.7081 0.1188; neighbours 2 O at 1.15 Å
C ×1 at 0.6352 0.2176 0.7286; neighbours 2 O at 1.25 Å, 1 C at 1.57 Å
C ×1 at 0.3709 0.7832 0.7777; neighbours 2 O at 1.24–1.27 Å, 1 C at 1.53 Å
C ×1 at 0.3598 0.2395 0.2715; neighbours 2 O at 1.24 Å, 1 C at 1.56 Å
C ×1 at 0.2830 0.7899 0.3795; neighbours 2 O at 1.15 Å
C ×1 at 0.3639 0.2838 0.7725; neighbours 2 O at 1.25 Å, 1 C at 1.57 Å
O ×1 at 0.6579 0.6628 0.5784; neighbours 1 C at 1.24 Å, 1 Y at 2.32 Å
O ×1 at 0.7851 0.3596 0.3326; neighbours 1 C at 1.24 Å, 1 Y at 2.23 Å
O ×1 at 0.8683 0.8310 0.1421; neighbours 1 C at 1.17 Å, 1 Y at 2.60 Å
O ×1 at 0.7068 0.0807 0.7705; neighbours 1 C at 1.25 Å, 1 Y at 2.29 Å
O ×1 at 0.3417 0.8380 0.9211; neighbours 1 C at 1.24 Å, 1 Y at 2.32 Å
O ×1 at 0.2139 0.1405 0.1682; neighbours 1 C at 1.24 Å, 1 Y at 2.23 Å
O ×1 at 0.1340 0.6671 0.3569; neighbours 1 C at 1.17 Å, 1 Y at 2.60 Å
O ×1 at 0.2923 0.4208 0.7306; neighbours 1 C at 1.25 Å, 1 Y at 2.29 Å
O ×1 at 0.7977 0.7220 0.8261; neighbours 1 C at 1.27 Å, 2 Y at 2.36–2.86 Å
O ×1 at 0.6938 0.1760 0.0932; neighbours 1 C at 1.25 Å, 1 Y at 2.24 Å
O ×1 at 0.5738 0.5865 0.1018; neighbours 1 C at 1.15 Å
O ×1 at 0.7600 0.3053 0.6538; neighbours 1 C at 1.25 Å, 1 Y at 2.22 Å
O ×1 at 0.2021 0.7789 0.6734; neighbours 1 C at 1.27 Å, 2 Y at 2.36–2.87 Å
O ×1 at 0.3052 0.3228 0.4080; neighbours 1 C at 1.25 Å, 1 Y at 2.24 Å
O ×1 at 0.4286 0.9113 0.3957; neighbours 1 C at 1.15 Å
O ×1 at 0.2391 0.1961 0.8472; neighbours 1 C at 1.25 Å, 1 Y at 2.22 Å
Volume 170.4 Å³ per formula unit, formation energy -2275 kJ/mol

---

Er3GaS6
Space group Cmc2_1 (No. 36), 40 atoms in the conventional cell
Cell: a = 10.569 Å, b = 13.116 Å, c = 6.382 Å
Er ×4 at 0.5000 0.0997 0.3330; neighbours 7 S at 2.69–2.95 Å
Er ×8 at 0.8149 0.8994 0.2488; neighbours 7 S at 2.64–2.93 Å
Ga ×4 at 0.5000 0.2998 0.7109; neighbours 4 S at 2.26–2.31 Å
S ×4 at 0.5000 0.5395 0.0637; neighbours 1 Ga at 2.31 Å, 4 Er at 2.92–2.93 Å
S ×4 at 0.5000 0.2822 0.0634; neighbours 1 Ga at 2.26 Å, 3 Er at 2.75–2.95 Å
S ×8 at 0.3377 0.0298 0.0421; neighbours 4 Er at 2.64–2.76 Å
S ×8 at 0.6663 0.2329 0.5298; neighbours 1 Ga at 2.28 Å, 3 Er at 2.73–2.83 Å
Volume 221.2 Å³ per formula unit, formation energy -1965 kJ/mol